# Relaxed crystal structures (computed, machine-learned potential, ±0.7 kcal/mol per atom)

### TlFe2S3
Space group Cmcm (No. 63), 24 atoms in the conventional cell
Cell: a = 8.982 Å, b = 10.693 Å, c = 5.377 Å
Tl ×4 at 0.0000 0.1568 0.2500
Fe ×8 at 0.6506 0.0000 0.5000
S ×4 at 0.0000 0.6199 0.2500
S ×8 at 0.7854 0.8822 0.2500
Volume 129.1 Å³ per formula unit, formation energy -60 kcal/mol

### TlFeS2
Space group I-4m2 (No. 119), 8 atoms in the conventional cell
Cell: a = 3.658 Å, c = 13.269 Å
Tl ×2 at 0.5000 0.0000 0.2500
Fe ×2 at 0.5000 0.5000 0.5000
S ×4 at 0.0000 0.5000 0.3994
Volume 88.8 Å³ per formula unit, formation energy -36 kcal/mol